Crystal structure (computed, ±0.07 eV/atom)

### UMoB4
Space group Cmmm (No. 65), 24 atoms in the conventional cell
Cell: a = 7.323 Å, b = 9.367 Å, c = 3.635 Å
U ×4 at 0.0000 0.1988 0.5000; neighbours 14 B at 2.67–2.79 Å, 4 Mo at 3.00–3.11 Å, 5 U at 3.64–3.79 Å
B ×8 at 0.7240 0.8408 0.0000; neighbours 3 B at 1.74–1.88 Å, 2 Mo at 2.38 Å, 4 U at 2.74–2.79 Å
B ×4 at 0.8795 0.0000 0.0000; neighbours 3 B at 1.77–1.88 Å, 2 Mo at 2.34 Å, 4 U at 2.75 Å
B ×4 at 0.0000 0.4070 0.0000; neighbours 3 B at 1.74 Å, 4 Mo at 2.40 Å, 2 U at 2.67 Å
Mo ×4 at 0.6781 0.0000 0.5000; neighbours 10 B at 2.34–2.40 Å, 3 Mo at 2.61–3.64 Å, 4 U at 3.00–3.11 Å
Volume 62.3 Å³ per formula unit, formation energy -0.608 eV/atom